Crystal structure (computed, ±0.05 eV per atom)

CoHO2
Space group R3m (No. 160), 12 atoms in the conventional cell
Cell: a = 2.843 Å, c = 13.235 Å
Co ×3 at 0.0000 0.0000 0.0033; neighbours 6 O at 1.89–1.91 Å
H ×3 at 0.3333 0.6667 0.1545; neighbours 1 O at 1.03 Å
O ×3 at 0.3333 0.6667 0.2658; neighbours 3 Co at 1.89 Å
O ×3 at 0.3333 0.6667 0.0766; neighbours 1 H at 1.03 Å, 3 Co at 1.91 Å
Volume 30.9 Å³ per formula unit, formation energy -5.00 eV per formula unit